Crystal structures of LaGdN2 (computed, ±0.6 kcal/mol)

a) P4/mmm, 67.6 Å³ per formula unit, energy above the lowest 3.5 kcal/mol
   La: 6 N at 2.57 Å
   Gd: 6 N at 2.57 Å
   N: 2 Gd at 2.57 Å, 4 La at 2.57 Å
   N: 2 La at 2.57 Å, 4 Gd at 2.57 Å

b) R-3m, 67.1 Å³ per formula unit, energy above the lowest 0.0 kcal/mol
   La: 6 N at 2.61 Å
   Gd: 6 N at 2.51 Å
   N: 3 Gd at 2.51 Å, 3 La at 2.61 Å


Relaxed crystal structures (±0.05 eV per atom)

KCuGd2Mo4O16
Space group C2/c (No. 15), 96 atoms in the conventional cell
Cell: a = 5.238 Å, b = 12.588 Å, c = 19.469 Å, β = 92.90 °
K ×4 at 0.0000 0.0315 0.7500
Gd ×8 at 0.9989 0.1473 0.5321
Cu ×4 at 0.0000 0.3114 0.7500
Mo ×8 at 0.5141 0.0610 0.0920
Mo ×8 at 0.5060 0.2435 0.6480
O ×8 at 0.6299 0.3627 0.8279
O ×8 at 0.1132 0.4112 0.8295
O ×8 at 0.2585 0.4815 0.9627
O ×8 at 0.3257 0.2620 0.9322
O ×8 at 0.2758 0.0470 0.8980
O ×8 at 0.2508 0.1515 0.6330
O ×8 at 0.6580 0.1687 0.0432
O ×8 at 0.2259 0.2966 0.2131
Volume 320.5 Å³ per formula unit, formation energy -57.82 eV per formula unit

---

CsAuN12
Space group C2/c (No. 15), 56 atoms in the conventional cell
Cell: a = 9.822 Å, b = 10.887 Å, c = 8.474 Å, β = 95.73 °
Cs ×4 at 0.0000 0.0828 0.2500
Au ×4 at 0.0000 0.4884 0.2500
N ×8 at 0.2964 0.3986 0.0227
N ×8 at 0.1063 0.7137 0.1391
N ×8 at 0.1144 0.3485 0.1727
N ×8 at 0.8648 0.6072 0.3307
N ×8 at 0.0929 0.1845 0.6070
N ×8 at 0.2070 0.3778 0.0956
Volume 225.4 Å³ per formula unit, formation energy 9.91 eV per formula unit


Crystal structures of KGdMo2O8 (±8 kJ/mol)

1) Pbcn, 183.0 Å³ per formula unit, relative energy 5.8 kJ/mol
   K: 8 O at 2.67–3.30 Å
   Gd: 8 O at 2.31–2.51 Å
   Mo: 6 O at 1.72–2.74 Å
   O: 1 to 2 Mo at 1.72–2.74 Å, 0 to 2 K at 2.67–3.30 Å, 0 to 2 Gd at 2.31–2.51 Å
2) P-1, 169.8 Å³ per formula unit, relative energy 0.0 kJ/mol
   K: 8 O at 2.61–2.94 Å
   Gd: 8 O at 2.31–2.48 Å
   Mo: 4 O at 1.71–1.86 Å
   O: 1 Mo at 1.71–1.86 Å, 0 to 2 K at 2.61–2.94 Å, 0 to 2 Gd at 2.31–2.48 Å
3) C2/c, 158.6 Å³ per formula unit, relative energy 0.0 kJ/mol
   K: 12 O at 2.74–3.21 Å
   Gd: 8 O at 2.28–2.58 Å
   Mo: 6 O at 1.74–2.50 Å
   O: 1 to 2 Mo at 1.74–2.50 Å, 1 to 2 K at 2.74–3.21 Å, 0 to 2 Gd at 2.28–2.58 Å


Mixtures of solids and their lowest-energy products at 0 K

GdN + BN: no products of lower energy found
EuI2 + Tm: no products of lower energy found
2 PtTe + WTe2 -> W + 2 PtTe2   -15 ± 6 kcal/mol
Cr2S3 + H2S: no products of lower energy found


GdN + Nd: no products of lower energy found
2 TlCl + ReCl4 = ReCl3 + Tl2Cl3   -32 ± 6 kJ/mol


GdN + Er = Gd + ErN   -0.41 ± 0.3 eV
GeF4 + Tc: no products of lower energy found
PbF4 + 2 Mg = Pb + 2 MgF2   -14.02 ± 0.14 eV
3 RuO2 + 2 Cs2O = Ru + 2 Cs2RuO4   -2.98 ± 0.3 eV
BeCl2 + TaCl5: no products of lower energy found
Ac2S3 + Rb2S: no products of lower energy found
In2S3 + EuS = EuIn2S4   -0.20 ± 0.16 eV
3 PtCl2 + 2 Mo = 3 Pt + 2 MoCl3   -4.49 ± 0.2 eV